## Crystal structure (calculated, machine-learned potential, ±0.03 eV per atom)

### Na5Ca2La2P3S3O24
Space group P1 (No. 1), 117 atoms in the conventional cell
Cell: a = 9.095 Å, b = 9.216 Å, c = 22.513 Å, α = 90.69 °, β = 90.32 °, γ = 119.43 °
Na: neighbours 5 to 8 O at 2.12–3.00 Å
Ca: neighbours 6 to 7 O at 2.26–2.83 Å
La: neighbours 8 to 9 O at 2.28–3.37 Å
P: neighbours 4 O at 1.51–1.56 Å
S: neighbours 4 O at 1.45–1.51 Å
O: neighbours 0 to 1 P at 1.51–1.56 Å, 0 to 1 Ca at 2.26–2.83 Å, 0 to 1 La at 2.28–3.37 Å, 0 to 3 Na at 2.12–3.00 Å, 0 to 1 S at 1.45–1.51 Å
Volume 547.7 Å³ per formula unit, formation energy -103.20 eV per formula unit


## Crystal structures (±3 kJ/mol per atom)

NaCaLaS3O12
Space group Cc (No. 9), 72 atoms in the conventional cell
Cell: a = 15.084 Å, b = 8.824 Å, c = 9.276 Å, β = 124.05 °
Na ×4 at 0.2336 0.2488 0.4735; neighbours 6 O at 2.31–2.65 Å
Ca ×4 at 0.0788 0.2377 0.0150; neighbours 7 O at 2.34–2.61 Å
La ×4 at 0.9408 0.7251 0.9820; neighbours 9 O at 2.40–2.77 Å
S ×4 at 0.9977 0.9435 0.7751; neighbours 4 O at 1.46–1.49 Å
S ×4 at 0.3341 0.9334 0.7304; neighbours 4 O at 1.46–1.49 Å
S ×4 at 0.6685 0.9202 0.7470; neighbours 4 O at 1.45–1.49 Å
O ×4 at 0.0433 0.9509 0.9644; neighbours 1 S at 1.49 Å, 1 Ca at 2.57 Å, 1 La at 2.58 Å
O ×4 at 0.4380 0.9220 0.9026; neighbours 1 S at 1.49 Å, 1 Ca at 2.40 Å, 1 La at 2.77 Å
O ×4 at 0.6023 0.8444 0.7993; neighbours 1 S at 1.49 Å, 1 Ca at 2.41 Å, 1 La at 2.63 Å
O ×4 at 0.4698 0.3984 0.2138; neighbours 1 S at 1.48 Å, 1 La at 2.47 Å, 1 Ca at 2.61 Å
O ×4 at 0.6265 0.1355 0.0692; neighbours 1 S at 1.48 Å, 1 Na at 2.46 Å, 1 La at 2.57 Å
O ×4 at 0.3495 0.0948 0.0903; neighbours 1 S at 1.46 Å, 1 La at 2.40 Å
O ×4 at 0.0755 0.1181 0.2449; neighbours 1 S at 1.46 Å, 1 Ca at 2.40 Å, 1 Na at 2.42 Å
O ×4 at 0.6524 0.9159 0.2417; neighbours 1 S at 1.46 Å, 1 Na at 2.31 Å, 1 Ca at 2.35 Å
O ×4 at 0.2574 0.1737 0.2206; neighbours 1 S at 1.46 Å, 1 Ca at 2.34 Å, 1 Na at 2.65 Å
O ×4 at 0.9032 0.8445 0.6963; neighbours 1 S at 1.47 Å, 1 Na at 2.37 Å, 1 La at 2.60 Å
O ×4 at 0.7974 0.5912 0.7162; neighbours 1 S at 1.48 Å, 1 Na at 2.35 Å, 1 La at 2.49 Å
O ×4 at 0.7811 0.8837 0.8678; neighbours 1 S at 1.45 Å, 1 La at 2.45 Å
Volume 255.7 Å³ per formula unit, formation energy -4127 kJ/mol

Na3Ca3LaS6O24
Space group P1 (No. 1), 111 atoms in the conventional cell
Cell: a = 8.932 Å, b = 8.954 Å, c = 22.674 Å, α = 89.88 °, β = 89.23 °, γ = 60.12 °
Na: neighbours 5 to 8 O at 2.28–3.04 Å
Ca: neighbours 6 to 7 O at 2.25–2.77 Å
La: neighbours 8 to 9 O at 2.36–3.19 Å
S: neighbours 4 O at 1.44–1.51 Å
O: neighbours 1 S at 1.44–1.51 Å, 0 to 2 Ca at 2.25–2.77 Å, 0 to 3 Na at 2.28–3.04 Å, 0 to 1 La at 2.36–3.19 Å
Volume 524.1 Å³ per formula unit, formation energy -8367 kJ/mol

NaCaLa3S6O24
Space group P1 (No. 1), 105 atoms in the conventional cell
Cell: a = 8.750 Å, b = 8.788 Å, c = 24.350 Å, α = 89.93 °, β = 89.68 °, γ = 61.34 °
Na: neighbours 5 to 7 O at 2.29–3.04 Å
Ca: neighbours 6 to 8 O at 2.27–3.06 Å
La: neighbours 7 to 9 O at 2.32–3.07 Å
S: neighbours 4 O at 1.44–1.51 Å
O: neighbours 1 S at 1.44–1.51 Å, 0 to 1 Ca at 2.27–3.06 Å, 0 to 2 La at 2.32–3.07 Å, 0 to 1 Na at 2.29–3.04 Å
Volume 547.7 Å³ per formula unit, formation energy -8018 kJ/mol

Na3CaLaSiS2O12
Space group Cc (No. 9), 240 atoms in the conventional cell
Cell: a = 15.885 Å, b = 9.205 Å, c = 22.590 Å, β = 90.31 °
Na ×4 at 0.5099 0.1342 0.7653; neighbours 7 O at 2.29–3.03 Å
Na ×4 at 0.3226 0.6969 0.7635; neighbours 7 O at 2.30–2.59 Å
Na ×4 at 0.1677 0.1502 0.4034; neighbours 6 O at 2.26–2.79 Å
Na ×4 at 0.4849 0.1368 0.4612; neighbours 7 O at 2.20–2.92 Å
Na ×4 at 0.3400 0.6677 0.0766; neighbours 8 O at 2.29–2.89 Å
Na ×4 at 0.5192 0.1540 0.0731; neighbours 7 O at 2.21–2.72 Å
Na ×4 at 0.5013 0.4877 0.5060; neighbours 6 O at 2.20–3.00 Å
Na ×4 at 0.6294 0.9972 0.1715; neighbours 8 O at 2.38–3.00 Å
Na ×4 at 0.3324 0.0167 0.8331; neighbours 6 O at 2.31–3.03 Å
Ca ×4 at 0.5031 0.5339 0.6601; neighbours 7 O at 2.30–2.61 Å
Ca ×4 at 0.6803 0.0198 0.3225; neighbours 7 O at 2.19–2.58 Å
Ca ×4 at 0.3128 0.0142 0.9979; neighbours 7 O at 2.32–2.69 Å
La ×4 at 0.9717 0.9818 0.3459; neighbours 7 O at 2.25–2.66 Å
La ×4 at 0.6884 0.9496 0.0087; neighbours 8 O at 2.25–2.83 Å
La ×4 at 0.3613 0.9908 0.6679; neighbours 9 O at 2.32–3.36 Å
Si ×4 at 0.4985 0.8211 0.7397; neighbours 4 O at 1.60–1.66 Å
Si ×4 at 0.3351 0.3186 0.4206; neighbours 4 O at 1.63–1.65 Å
Si ×4 at 0.4939 0.8342 0.0956; neighbours 4 O at 1.59–1.70 Å
S ×4 at 0.3432 0.3421 0.7345; neighbours 4 O at 1.46–1.50 Å
S ×4 at 0.1548 0.8529 0.7557; neighbours 4 O at 1.45–1.49 Å
S ×4 at 0.6707 0.2900 0.4029; neighbours 4 O at 1.45–1.50 Å
S ×4 at 0.5133 0.8357 0.4220; neighbours 4 O at 1.47 Å
S ×4 at 0.8227 0.8342 0.1034; neighbours 4 O at 1.46–1.48 Å
S ×4 at 0.1707 0.8474 0.0639; neighbours 4 O at 1.46 Å
O ×4 at 0.4935 0.8089 0.6679; neighbours 1 Si at 1.63 Å, 2 Na at 2.21–2.80 Å, 1 Ca at 2.54 Å, 1 La at 2.69 Å
O ×4 at 0.8866 0.8962 0.6822; neighbours 1 S at 1.46 Å, 1 Ca at 2.30 Å, 1 Na at 2.56 Å
O ×4 at 0.1113 0.9020 0.7025; neighbours 1 S at 1.45 Å, 1 Ca at 2.31 Å
O ×4 at 0.4817 0.3468 0.2631; neighbours 1 Si at 1.66 Å, 1 La at 2.25 Å, 1 Na at 2.56 Å, 1 Ca at 2.60 Å
O ×4 at 0.1071 0.1036 0.3091; neighbours 1 S at 1.48 Å, 2 Na at 2.37–3.03 Å, 1 La at 2.57 Å
O ×4 at 0.4048 0.6749 0.2844; neighbours 1 S at 1.50 Å, 1 Na at 2.46 Å, 1 La at 2.49 Å
O ×4 at 0.2199 0.7810 0.3491; neighbours 1 S at 1.45 Å, 1 Ca at 2.56 Å, 1 Na at 2.61 Å
O ×4 at 0.5589 0.8712 0.3676; neighbours 1 S at 1.47 Å, 2 Na at 2.44–2.79 Å, 1 Ca at 2.58 Å
O ×4 at 0.8116 0.9026 0.3586; neighbours 1 Si at 1.64 Å, 1 Na at 2.34 Å, 1 Ca at 2.48 Å, 1 La at 2.66 Å
O ×4 at 0.6243 0.8511 0.9108; neighbours 1 S at 1.50 Å, 1 Ca at 2.49 Å, 1 Na at 2.50 Å, 1 La at 2.59 Å
O ×4 at 0.7873 0.1060 0.9764; neighbours 1 Si at 1.63 Å, 1 La at 2.26 Å, 1 Na at 2.47 Å
O ×4 at 0.5619 0.1089 0.9734; neighbours 1 S at 1.48 Å, 2 Na at 2.39–2.58 Å, 1 La at 2.61 Å
O ×4 at 0.2893 0.2285 0.0599; neighbours 1 S at 1.48 Å, 1 Ca at 2.45 Å, 2 La at 2.83–3.36 Å
O ×4 at 0.1817 0.8899 0.0017; neighbours 1 S at 1.47 Å, 1 Na at 2.26 Å, 1 Ca at 2.38 Å
O ×4 at 0.4155 0.9324 0.0639; neighbours 1 Si at 1.70 Å, 1 Ca at 2.33 Å, 1 La at 2.60 Å, 3 Na at 2.63–2.73 Å
O ×4 at 0.3209 0.7289 0.6627; neighbours 1 S at 1.46 Å, 1 Na at 2.30 Å, 1 La at 2.50 Å
O ×4 at 0.4841 0.1278 0.6655; neighbours 1 Si at 1.63 Å, 2 Na at 2.29–2.58 Å, 1 La at 2.32 Å
O ×4 at 0.2403 0.0851 0.5976; neighbours 1 S at 1.48 Å, 1 La at 2.63 Å, 1 Ca at 2.69 Å, 1 Na at 2.81 Å
O ×4 at 0.4075 0.6236 0.5853; neighbours 1 S at 1.46 Å, 1 Ca at 2.41 Å, 3 Na at 2.65–2.89 Å
O ×4 at 0.4840 0.3334 0.5795; neighbours 1 Si at 1.59 Å, 2 Na at 2.20–2.29 Å, 1 Ca at 2.61 Å
O ×4 at 0.5876 0.6028 0.5828; neighbours 1 S at 1.46 Å, 1 Ca at 2.30 Å, 2 Na at 2.45–2.50 Å
O ×4 at 0.1109 0.9104 0.4029; neighbours 1 S at 1.46 Å, 2 Na at 2.38–3.00 Å, 1 La at 2.64 Å
O ×4 at 0.5062 0.6757 0.4270; neighbours 1 S at 1.48 Å, 2 Na at 2.49–2.63 Å, 1 La at 2.62 Å
O ×4 at 0.4370 0.3468 0.4286; neighbours 1 Si at 1.65 Å, 2 Na at 2.20–2.40 Å, 1 La at 2.31 Å
O ×4 at 0.5825 0.1004 0.2624; neighbours 1 Si at 1.60 Å, 1 Ca at 2.19 Å, 2 Na at 2.38–2.45 Å
O ×4 at 0.6601 0.8086 0.2560; neighbours 1 S at 1.49 Å, 3 Na at 2.45–2.62 Å, 1 Ca at 2.48 Å
O ×4 at 0.7781 0.0530 0.2505; neighbours 1 S at 1.46 Å, 1 Ca at 2.28 Å, 2 Na at 2.42–3.00 Å
O ×4 at 0.7666 0.9618 0.1028; neighbours 1 S at 1.47 Å, 2 Na at 2.30–2.70 Å, 1 La at 2.46 Å
O ×4 at 0.6743 0.1888 0.0717; neighbours 1 S at 1.47 Å, 3 Na at 2.49–2.95 Å, 1 La at 2.63 Å
O ×4 at 0.5803 0.9076 0.0706; neighbours 1 Si at 1.63 Å, 1 La at 2.25 Å, 3 Na at 2.47–2.92 Å
O ×4 at 0.2263 0.1990 0.9556; neighbours 1 S at 1.48 Å, 1 Ca at 2.38 Å, 1 La at 2.67 Å
O ×4 at 0.3151 0.8548 0.9183; neighbours 1 Si at 1.63 Å, 1 Ca at 2.32 Å, 3 Na at 2.36–2.86 Å
O ×4 at 0.4294 0.0967 0.9230; neighbours 1 S at 1.47 Å, 2 Na at 2.48–2.65 Å, 1 Ca at 2.63 Å
O ×4 at 0.4167 0.9198 0.7599; neighbours 1 Si at 1.65 Å, 3 Na at 2.31–2.54 Å, 1 La at 2.35 Å
O ×4 at 0.3059 0.1994 0.7229; neighbours 1 S at 1.46 Å, 1 La at 2.45 Å, 1 Na at 3.03 Å
O ×4 at 0.2407 0.9115 0.7588; neighbours 1 S at 1.47 Å, 2 Na at 2.37–2.42 Å, 1 La at 2.91 Å
Volume 275.3 Å³ per formula unit, formation energy -4907 kJ/mol

NaCaLaWO6
Space group F-43m (No. 216), 40 atoms in the conventional cell
Cell: a = 8.157 Å
Na ×4 at 0.5000 0.5000 0.5000; neighbours 12 O at 2.89 Å
Ca ×4 at 0.2500 0.2500 0.2500; neighbours 6 O at 2.18 Å
La ×4 at 0.0000 0.0000 0.0000; neighbours 12 O at 2.89 Å
W ×4 at 0.7500 0.2500 0.2500; neighbours 6 O at 1.90 Å
O ×24 at 0.5174 0.2500 0.2500; neighbours 1 W at 1.90 Å, 1 Ca at 2.18 Å, 2 Na at 2.89 Å, 2 La at 2.89 Å
Volume 135.7 Å³ per formula unit, formation energy -2662 kJ/mol
Same arrangement of atoms: BaSrEuBiO6, NaCoLaTbO6, NaLaHfZrO6, SrZrTiSnO6

CaNi3La4WO12
Space group P1 (No. 1), 21 atoms in the conventional cell
Cell: a = 5.592 Å, b = 5.592 Å, c = 10.158 Å, α = 94.44 °, β = 90.50 °, γ = 102.41 °
Ca ×1 at 0.1699 0.4881 0.4934; neighbours 6 O at 2.21–2.51 Å
La ×1 at 0.9709 0.5342 0.8122; neighbours 8 O at 2.31–3.40 Å
La ×1 at 0.4791 0.9985 0.3135; neighbours 6 O at 2.32–2.73 Å
La ×1 at 0.9620 0.4661 0.1836; neighbours 7 O at 2.23–3.19 Å
La ×1 at 0.4897 0.9959 0.6862; neighbours 6 O at 2.36–2.55 Å
Ni ×1 at 0.1151 0.9786 0.0226; neighbours 3 O at 1.91–2.02 Å
Ni ×1 at 0.6792 0.4801 0.5540; neighbours 3 O at 1.92–2.05 Å
Ni ×1 at 0.9628 0.9692 0.4898; neighbours 5 O at 2.06–2.18 Å
W ×1 at 0.4788 0.5228 0.9982; neighbours 6 O at 1.87–2.01 Å
O ×1 at 0.0658 0.7882 0.6427; neighbours 1 Ni at 2.06 Å, 2 La at 2.31–2.43 Å, 1 Ca at 2.34 Å
O ×1 at 0.5112 0.3907 0.1653; neighbours 1 W at 1.93 Å, 3 La at 2.47–3.19 Å
O ×1 at 0.8735 0.2544 0.6271; neighbours 2 Ni at 2.01–2.18 Å, 2 La at 2.33–2.43 Å, 1 Ca at 2.38 Å
O ×1 at 0.3141 0.7639 0.0895; neighbours 1 Ni at 1.96 Å, 1 W at 1.97 Å, 3 La at 2.54–3.40 Å
O ×1 at 0.3810 0.1998 0.5073; neighbours 1 Ni at 2.05 Å, 1 Ca at 2.21 Å, 2 La at 2.32–2.36 Å
O ×1 at 0.8003 0.7213 0.0188; neighbours 1 W at 1.90 Å, 1 Ni at 2.02 Å, 2 La at 2.56 Å
O ×1 at 0.9121 0.1873 0.3403; neighbours 1 Ni at 2.07 Å, 2 La at 2.29–2.43 Å, 1 Ca at 2.42 Å
O ×1 at 0.4125 0.6591 0.8375; neighbours 1 W at 1.92 Å, 3 La at 2.42–3.35 Å
O ×1 at 0.0980 0.7474 0.3508; neighbours 1 Ni at 2.06 Å, 1 Ca at 2.22 Å, 2 La at 2.23–2.34 Å
O ×1 at 0.5955 0.2814 0.8966; neighbours 1 W at 1.87 Å, 2 La at 2.47–2.55 Å
O ×1 at 0.5881 0.7644 0.4913; neighbours 2 Ni at 1.92–2.16 Å, 2 La at 2.41–2.46 Å, 1 Ca at 2.51 Å
O ×1 at 0.1403 0.3085 0.9791; neighbours 1 Ni at 1.91 Å, 1 W at 2.01 Å, 2 La at 2.49 Å
Volume 309.2 Å³ per formula unit, formation energy -5270 kJ/mol

CaLaO3
Space group Pm (No. 6), 5 atoms in the conventional cell
Cell: a = 4.476 Å, b = 4.158 Å, c = 5.553 Å, β = 106.83 °
Ca ×1 at 0.1291 0.0000 0.8006; neighbours 6 O at 2.36–2.41 Å
La ×1 at 0.5025 0.5000 0.4482; neighbours 5 O at 2.31–2.37 Å
O ×1 at 0.0561 0.5000 0.5924; neighbours 2 Ca at 2.36 Å, 2 La at 2.36–2.37 Å
O ×1 at 0.5727 0.0000 0.6379; neighbours 2 La at 2.31 Å, 2 Ca at 2.39–2.41 Å
O ×1 at 0.2396 0.5000 0.0210; neighbours 1 La at 2.32 Å, 2 Ca at 2.39 Å
Volume 98.9 Å³ per formula unit, formation energy -1343 kJ/mol

SrCa3La2Sb2O12
Space group P1 (No. 1), 20 atoms in the conventional cell
Cell: a = 5.695 Å, b = 5.893 Å, c = 8.164 Å, α = 90.05 °, β = 90.04 °, γ = 90.05 °
Sr ×1 at 0.5121 0.5476 0.7504; neighbours 9 O at 2.48–3.33 Å
Ca ×1 at 0.0119 0.9500 0.2502; neighbours 8 O at 2.35–2.90 Å
Ca ×1 at 0.0004 0.5035 0.4983; neighbours 6 O at 2.27–2.31 Å
Ca ×1 at 0.4983 0.9943 0.0018; neighbours 6 O at 2.26–2.32 Å
La ×1 at 0.4876 0.4440 0.2470; neighbours 8 O at 2.40–2.94 Å
La ×1 at 0.9840 0.0522 0.7483; neighbours 9 O at 2.39–3.41 Å
Sb ×1 at 0.5016 0.9977 0.4965; neighbours 6 O at 1.98–2.00 Å
Sb ×1 at 0.9977 0.5018 0.0025; neighbours 6 O at 1.97–2.00 Å
O ×1 at 0.8265 0.7838 0.9416; neighbours 1 Sb at 1.99 Å, 2 Ca at 2.30–2.90 Å, 1 La at 2.41 Å, 1 Sr at 2.75 Å
O ×1 at 0.3257 0.7184 0.4387; neighbours 1 Sb at 1.98 Å, 2 Ca at 2.30–2.73 Å, 1 La at 2.43 Å, 1 Sr at 2.94 Å
O ×1 at 0.1785 0.2227 0.0635; neighbours 1 Sb at 2.00 Å, 2 Ca at 2.32–2.41 Å, 2 La at 2.65–2.97 Å
O ×1 at 0.6864 0.2726 0.5551; neighbours 1 Sb at 1.99 Å, 1 Ca at 2.29 Å, 1 Sr at 2.48 Å, 2 La at 2.66–2.94 Å
O ×1 at 0.3929 0.9685 0.7281; neighbours 1 Sb at 2.00 Å, 1 Ca at 2.32 Å, 2 La at 2.39–3.41 Å, 1 Sr at 2.58 Å
O ×1 at 0.8939 0.5524 0.2313; neighbours 1 Sb at 1.98 Å, 2 Ca at 2.28–2.44 Å, 1 La at 2.40 Å
O ×1 at 0.6106 0.0397 0.2684; neighbours 1 Sb at 1.98 Å, 2 Ca at 2.28–2.35 Å, 1 La at 2.49 Å
O ×1 at 0.0877 0.4560 0.7705; neighbours 1 Sb at 1.98 Å, 1 Ca at 2.29 Å, 1 La at 2.46 Å, 2 Sr at 2.48–3.33 Å
O ×1 at 0.7825 0.8167 0.5520; neighbours 1 Sb at 1.98 Å, 2 Ca at 2.27–2.90 Å, 1 La at 2.41 Å, 1 Sr at 2.74 Å
O ×1 at 0.2829 0.6803 0.0503; neighbours 1 Sb at 1.97 Å, 2 Ca at 2.26–2.75 Å, 1 La at 2.42 Å, 1 Sr at 2.88 Å
O ×1 at 0.2219 0.1842 0.4446; neighbours 1 Sb at 1.98 Å, 2 Ca at 2.31–2.42 Å, 2 La at 2.69–2.93 Å
O ×1 at 0.7170 0.3136 0.9609; neighbours 1 Sb at 1.97 Å, 1 Ca at 2.28 Å, 1 Sr at 2.49 Å, 2 La at 2.78 Å
Volume 274.0 Å³ per formula unit, formation energy -5789 kJ/mol